Crystal structures (computed, machine-learned potential, ±0.05 eV/atom)

U2SbSe2
Space group C2/m (No. 12), 10 atoms in the conventional cell
Cell: a = 17.239 Å, b = 3.754 Å, c = 3.754 Å, β = 102.36 °
U ×4; neighbours 5 Se at 2.95–3.10 Å, 4 Sb at 3.33–3.34 Å
Sb ×2; neighbours 8 U at 3.33–3.34 Å
Se ×4; neighbours 5 U at 2.95–3.10 Å
Volume 118.7 Å³ per formula unit, formation energy −1.170 eV/atom

Tb5Si2Sb2
Space group Cmce (No. 64), 36 atoms in the conventional cell
Cell: a = 15.073 Å, b = 7.791 Å, c = 7.797 Å
Tb ×16; neighbours 3 Si at 2.98–3.03 Å, 3 Sb at 3.12 Å, 10 Tb at 3.48–4.69 Å
Tb ×4; neighbours 4 Si at 3.07 Å, 2 Sb at 3.10 Å, 8 Tb at 3.48 Å
Si ×8; neighbours 8 Tb at 2.98–3.08 Å
Sb ×8; neighbours 7 Tb at 3.10–3.13 Å
Volume 228.9 Å³ per formula unit, formation energy −1.063 eV/atom

Tb10Si3Sb3
Space group P-62m (No. 189), 16 atoms in the conventional cell
Cell: a = 8.692 Å, c = 6.293 Å
Tb ×3; neighbours 3 Sb at 3.00–3.14 Å, 2 Si at 3.39 Å, 10 Tb at 3.67–3.80 Å
Tb ×3; neighbours 3 Si at 2.96–3.18 Å, 2 Sb at 3.40 Å, 10 Tb at 3.67–3.80 Å
Tb ×4; neighbours 8 Tb at 3.02–3.73 Å, 3 Si at 3.09 Å, 3 Sb at 3.13 Å
Si ×3; neighbours 9 Tb at 2.96–3.39 Å
Sb ×3; neighbours 9 Tb at 3.00–3.40 Å
Volume 411.7 Å³ per formula unit, formation energy −0.917 eV/atom

Ti5SiSb2
Space group I4/mcm (No. 140), 32 atoms in the conventional cell
Cell: a = 10.354 Å, c = 5.115 Å
Ti ×4; neighbours 10 Ti at 2.56–3.34 Å, 4 Sb at 2.72 Å
Ti ×16; neighbours 2 Si at 2.64 Å, 4 Sb at 2.76–3.02 Å, 9 Ti at 2.97–3.34 Å
Si ×4; neighbours 2 Si at 2.56 Å, 8 Ti at 2.64 Å
Sb ×8; neighbours 10 Ti at 2.72–3.02 Å
Volume 137.1 Å³ per formula unit, formation energy −0.705 eV/atom

---

Crystal structures (±1.2 kcal/mol per atom)

### Sm2Sb5
Space group P2_1/m (No. 11), 28 atoms in the conventional cell
Cell: a = 13.240 Å, b = 4.175 Å, c = 14.818 Å, β = 102.69 °
Sm ×2 at 0.8327 0.7500 0.5784
Sm ×2 at 0.1109 0.7500 0.7725
Sm ×2 at 0.5479 0.7500 0.3641
Sm ×2 at 0.8382 0.7500 0.8545
Sb ×2 at 0.0762 0.7500 0.5528
Sb ×2 at 0.7786 0.7500 0.0574
Sb ×2 at 0.0818 0.7500 0.9761
Sb ×2 at 0.6394 0.7500 0.6765
Sb ×2 at 0.3486 0.7500 0.1767
Sb ×2 at 0.7879 0.7500 0.3502
Sb ×2 at 0.3616 0.7500 0.7771
Sb ×2 at 0.0720 0.7500 0.2648
Sb ×2 at 0.3550 0.7500 0.4784
Sb ×2 at 0.5287 0.7500 0.1035
Volume 199.8 Å³ per formula unit, formation energy −133 kcal/mol

### Sm4Sb3
Space group I-43d (No. 220), 28 atoms in the conventional cell
Cell: a = 9.315 Å
Sm ×16 at 0.4274 0.9274 0.5726
Sb ×12 at 0.5000 0.2500 0.6250
Volume 202.0 Å³ per formula unit, formation energy −210 kcal/mol
Same arrangement of atoms: Tb4Bi3, Pu4Bi3, Eu4As3, Ce4Sb3

### Sm3Sb14Te24
Space group P1 (No. 1), 41 atoms in the conventional cell
Cell: a = 8.093 Å, b = 8.270 Å, c = 21.047 Å, α = 96.92 °, β = 97.03 °, γ = 108.34 °
Sm ×1 at 0.1667 0.7785 0.9739
Sm ×1 at 0.4906 0.8657 0.7995
Sm ×1 at 0.5362 0.2794 0.0786
Sb ×1 at 0.4398 0.1384 0.5984
Sb ×1 at 0.4434 0.4200 0.8533
Sb ×1 at 0.7693 0.4389 0.2645
Sb ×1 at 0.8143 0.5665 0.7431
Sb ×1 at 0.0587 0.1135 0.6873
Sb ×1 at 0.8524 0.6501 0.5567
Sb ×1 at 0.9568 0.1647 0.9174
Sb ×1 at 0.0638 0.5083 0.1232
Sb ×1 at 0.1284 0.8655 0.4094
Sb ×1 at 0.3419 0.4924 0.3753
Sb ×1 at 0.2471 0.0554 0.2387
Sb ×1 at 0.3501 0.6219 0.5641
Sb ×1 at 0.6509 0.8241 0.0336
Sb ×1 at 0.6733 0.8843 0.2746
Te ×1 at 0.1946 0.0792 0.8304
Te ×1 at 0.1760 0.5872 0.8374
Te ×1 at 0.5135 0.3970 0.5000
Te ×1 at 0.4343 0.4789 0.7174
Te ×1 at 0.5244 0.9051 0.5056
Te ×1 at 0.7283 0.8497 0.6818
Te ×1 at 0.5266 0.0285 0.9515
Te ×1 at 0.8032 0.7869 0.8870
Te ×1 at 0.8113 0.6633 0.1624
Te ×1 at 0.7176 0.2378 0.8011
Te ×1 at 0.0534 0.5294 0.4598
Te ×1 at 0.7409 0.7196 0.3800
Te ×1 at 0.8465 0.2032 0.1628
Te ×1 at 0.0493 0.1554 0.3313
Te ×1 at 0.8957 0.3989 0.6306
Te ×1 at 0.0861 0.1051 0.5450
Te ×1 at 0.2405 0.8679 0.6701
Te ×1 at 0.4066 0.8896 0.1167
Te ×1 at 0.1122 0.1050 0.0427
Te ×1 at 0.3704 0.5033 0.9974
Te ×1 at 0.1833 0.6755 0.2934
Te ×1 at 0.4048 0.3915 0.2075
Te ×1 at 0.5471 0.1384 0.3376
Te ×1 at 0.8584 0.4695 0.0006
Volume 1307.9 Å³ per formula unit, formation energy −282 kcal/mol

### SmSbTe
Space group P4/nmm (No. 129), 6 atoms in the conventional cell, origin choice 2
Cell: a = 4.273 Å, c = 9.263 Å
Sm ×2 at 0.7500 0.7500 0.7243
Sb ×2 at 0.7500 0.2500 0.0000
Te ×2 at 0.7500 0.7500 0.3739
Volume 84.6 Å³ per formula unit, formation energy −95 kcal/mol
Same arrangement of atoms: ZrSnTe